## Relaxed crystal structure (computed, machine-learned potential, ±0.03 eV per atom)

### Cs2HgYI6
Space group Fm-3m (No. 225), 40 atoms in the conventional cell
Cell: a = 12.166 Å
Cs ×8; neighbours 12 I at 4.30 Å
Y ×4; neighbours 6 I at 2.98 Å
Hg ×4; neighbours 6 I at 3.10 Å
I ×24; neighbours 1 Y at 2.98 Å, 1 Hg at 3.10 Å, 4 Cs at 4.30 Å
Volume 450.2 Å³ per formula unit, formation energy -13.31 eV per formula unit